## Crystal structures (computed, from a machine-learned potential, ±0.7 kcal/mol per atom)

### Na6Mg7HfS12O48
Space group P1 (No. 1), 222 atoms in the conventional cell
Cell: a = 8.615 Å, b = 14.958 Å, c = 21.793 Å, α = 90.08 °, β = 90.12 °, γ = 90.01 °
Na: neighbours 6 to 9 O at 2.28–3.02 Å
Hf: neighbours 6 O at 2.02–2.09 Å
Mg: neighbours 6 O at 1.97–2.18 Å
S: neighbours 4 O at 1.44–1.52 Å
O: neighbours 1 S at 1.44–1.52 Å, 0 to 1 Mg at 1.97–2.18 Å, 0 to 3 Na at 2.28–3.02 Å, 0 to 1 Hf at 2.02–2.09 Å
Volume 936.0 Å³ per formula unit, formation energy -3762 kcal/mol

---

### KHf6CCl15
Space group Pmma (No. 51), 92 atoms in the conventional cell
Cell: a = 18.267 Å, b = 13.714 Å, c = 9.577 Å
K ×4 at 0.2500 0.2480 0.8331; neighbours 10 Cl at 3.30–3.46 Å
Hf ×2 at 0.2500 0.5000 0.1124; neighbours 1 C at 2.20 Å, 5 Cl at 2.49–2.59 Å
Hf ×4 at 0.8863 0.0000 0.0812; neighbours 1 C at 2.22 Å, 5 Cl at 2.49–2.67 Å
Hf ×8 at 0.3373 0.3840 0.3415; neighbours 1 C at 2.25 Å, 5 Cl at 2.50–2.61 Å
Hf ×2 at 0.2500 0.5000 0.5725; neighbours 1 C at 2.20 Å, 5 Cl at 2.52–2.58 Å
Hf ×8 at 0.4705 0.1156 0.1566; neighbours 1 C at 2.25 Å, 5 Cl at 2.50–2.62 Å
C ×2 at 0.5000 0.0000 0.0000; neighbours 6 Hf at 2.22–2.25 Å
C ×2 at 0.2500 0.5000 0.3426; neighbours 6 Hf at 2.20–2.25 Å
Cl ×2 at 0.2500 0.0000 0.8166; neighbours 2 Hf at 2.67 Å, 2 K at 3.40 Å
Cl ×2 at 0.2500 0.5000 0.8418; neighbours 2 Hf at 2.58 Å, 2 K at 3.46 Å
Cl ×4 at 0.4428 0.5000 0.3415; neighbours 2 Hf at 2.50 Å
Cl ×4 at 0.5000 0.2559 0.0000; neighbours 2 Hf at 2.50 Å
Cl ×4 at 0.2500 0.2433 0.3488; neighbours 2 Hf at 2.50 Å
Cl ×8 at 0.4384 0.2495 0.3417; neighbours 2 Hf at 2.61 Å
Cl ×8 at 0.3394 0.1265 0.0826; neighbours 2 Hf at 2.49 Å, 1 K at 3.34 Å
Cl ×8 at 0.3459 0.3728 0.0803; neighbours 2 Hf at 2.49–2.51 Å, 1 K at 3.41 Å
Cl ×4 at 0.4341 0.0000 0.3461; neighbours 2 Hf at 2.50 Å
Cl ×8 at 0.3473 0.3720 0.6033; neighbours 2 Hf at 2.52 Å, 1 K at 3.30 Å
Cl ×8 at 0.9037 0.1292 0.2639; neighbours 2 Hf at 2.51 Å, 1 K at 3.38 Å
Volume 599.8 Å³ per formula unit, formation energy -1072 kcal/mol

---

### NaLi5Mn2C2P2O14
Space group P-1 (No. 2), 52 atoms in the conventional cell
Cell: a = 6.528 Å, b = 8.513 Å, c = 9.994 Å, α = 96.12 °, β = 92.46 °, γ = 92.03 °
Na ×2 at 0.4825 0.2565 0.6043; neighbours 6 O at 2.21–2.69 Å
Li ×2 at 0.2518 0.1006 0.8476; neighbours 4 O at 1.86–2.17 Å
Li ×2 at 0.2393 0.1034 0.3428; neighbours 4 O at 1.89–2.13 Å
Li ×2 at 0.0503 0.2556 0.1102; neighbours 4 O at 1.96–2.04 Å
Li ×2 at 0.5031 0.2614 0.0728; neighbours 5 O at 1.99–2.46 Å
Li ×2 at 0.0322 0.2640 0.6062; neighbours 4 O at 1.96–2.04 Å
Mn ×2 at 0.7777 0.3452 0.8560; neighbours 6 O at 2.08–2.37 Å
Mn ×2 at 0.7525 0.3420 0.3504; neighbours 6 O at 2.12–2.40 Å
P ×2 at 0.2653 0.4064 0.8858; neighbours 4 O at 1.52–1.55 Å
P ×2 at 0.2458 0.4042 0.3817; neighbours 4 O at 1.52–1.55 Å
C ×2 at 0.7615 0.0445 0.9171; neighbours 3 O at 1.27–1.30 Å
C ×2 at 0.7741 0.0468 0.4201; neighbours 3 O at 1.28 Å
O ×2 at 0.2587 0.0951 0.0454; neighbours 1 C at 1.29 Å, 3 Li at 1.98–2.08 Å
O ×2 at 0.2160 0.0881 0.5348; neighbours 1 C at 1.28 Å, 2 Li at 1.95–2.04 Å, 1 Na at 2.25 Å
O ×2 at 0.7539 0.0682 0.7934; neighbours 1 C at 1.27 Å, 1 Li at 1.89 Å, 1 Mn at 2.37 Å
O ×2 at 0.7480 0.0600 0.2945; neighbours 1 C at 1.28 Å, 1 Li at 1.86 Å, 1 Mn at 2.40 Å
O ×2 at 0.7891 0.1659 0.0069; neighbours 1 C at 1.30 Å, 2 Li at 2.04–2.16 Å, 1 Mn at 2.26 Å
O ×2 at 0.7856 0.1744 0.5029; neighbours 1 C at 1.29 Å, 1 Li at 1.96 Å, 1 Mn at 2.20 Å, 1 Na at 2.36 Å
O ×2 at 0.0898 0.3090 0.8038; neighbours 1 P at 1.54 Å, 2 Li at 1.99–2.17 Å, 1 Mn at 2.15 Å
O ×2 at 0.4518 0.2997 0.8732; neighbours 1 P at 1.55 Å, 2 Li at 2.07–2.09 Å, 1 Mn at 2.17 Å, 1 Na at 2.69 Å
O ×2 at 0.0665 0.3032 0.3063; neighbours 1 P at 1.55 Å, 2 Li at 1.96–2.13 Å, 1 Mn at 2.14 Å
O ×2 at 0.4326 0.2999 0.3638; neighbours 1 P at 1.54 Å, 1 Li at 2.05 Å, 1 Mn at 2.12 Å, 1 Na at 2.48 Å
O ×2 at 0.2105 0.4274 0.0350; neighbours 1 P at 1.54 Å, 2 Li at 2.00–2.46 Å, 1 Mn at 2.12 Å
O ×2 at 0.6911 0.4331 0.1630; neighbours 1 P at 1.52 Å, 1 Li at 1.99 Å, 1 Mn at 2.13 Å
O ×2 at 0.2070 0.4312 0.5338; neighbours 1 P at 1.55 Å, 1 Li at 2.01 Å, 1 Mn at 2.15 Å, 1 Na at 2.50 Å
O ×2 at 0.7268 0.4375 0.6735; neighbours 1 P at 1.52 Å, 1 Mn at 2.08 Å, 1 Na at 2.21 Å
Volume 275.6 Å³ per formula unit, formation energy -1396 kcal/mol